## Bond lengths by coordination number (computed)

bond: Re–O, Re–O, Re–O
neighbours: 4, 5, 6
average length, median (Å): 1.73, 1.79, 1.93
average length, middle 80% (Å): 1.72–1.77, 1.78–1.86, 1.87–1.98
crystals: 112, 16, 195
example: V2Re2O11, Ba5Re3BrO15, Ba2SmReO6


| bond | neighbours | average length, median (Å) | average length, middle 80% (Å) | crystals | example |
| --- | --- | --- | --- | --- | --- |
| Re(VII)–O | 4 | 1.73 | 1.72–1.73 | 12 | CsReO4 |
| Re(VII)–O | 6 | 1.87 | 1.86–1.90 | 19 | Ca5Re2O12 |